Tellurides of U (calculated, machine-learned potential, ±0.9 kcal/mol per atom of the compound)

compound,Te per U,formation energy per U (kcal/mol),formation energy per Te (kcal/mol)
U3Te4,1.33,-57,-43
U2Te3,1.50,-65,-43
U3Te5,1.67,-69,-41
UTe2,2.00,-74,-37
U2Te5,2.50,-75,-30
UTe3,3.00,-78,-26
UTe5,5.00,-77,-15

2 U3Te4 + Te → 3 U2Te3: -48 ± 13 kcal/mol, or -48 per Te
U3Te5 + Te -> 3 UTe2: -16 ± 8 kcal/mol, or -16 per Te
UTe3 + 2 Te -> UTe5: 1 ± 5 kcal/mol, or 0 per Te

Lowest-energy products of mixtures of solids, 0 K

UTe3 + Sm2Te3 ⟶ 2 SmTe2 + UTe2
Formation energies (kcal/mol): UTe3 -78.1; Sm2Te3 -193.9; SmTe2 -100.6; UTe2 -74.2.
ΔE = 2×(-100.6) + 1×(-74.2) − 1×(-78.1) − 1×(-193.9) ≈ -3 ± 6 kcal/mol

LaI3 + Er: no products of lower energy found

3 MnCl2 + 2 La ⟶ 3 Mn + 2 LaCl3
Formation energies (kcal/mol): MnCl2 -118; La 0; Mn 0; LaCl3 -257.
ΔE = 3×(0) + 2×(-257) − 3×(-118) − 2×(0) = -160 ± 5 kcal/mol

NH3 + ErN: no products of lower energy found

Polymorphs of U3Te5 (±7 meV/atom)

1) Pnma, 245.0 Å³ per formula unit, relative energy 40 meV/atom; a = 13.281 Å, b = 8.846 Å, c = 8.340 Å
   U (0.180, 0.497, 0.021): 8 Te at 3.16–3.37 Å, 7 U at 4.37–4.79 Å
   U (0.005, 0.750, 0.578): 8 Te at 3.00–4.14 Å, 6 U at 4.61–4.74 Å
   Te (0.899, 0.954, 0.333): 4 U at 3.00–3.18 Å
   Te (0.181, 0.750, 0.324): 5 U at 3.14–3.37 Å
   Te (0.001, 0.750, 0.961): 5 U at 3.19–3.31 Å
   Te (0.783, 0.750, 0.699): 6 U at 3.12–4.14 Å

2) Pnma, 237.6 Å³ per formula unit, relative energy 0 meV/atom; a = 16.122 Å, b = 4.193 Å, c = 14.063 Å
   U (0.882, 0.750, 0.749): 8 Te at 3.08–3.26 Å, 5 U at 4.19–4.67 Å
   U (0.862, 0.750, 0.431): 8 Te at 3.03–3.38 Å, 4 U at 4.19–4.47 Å
   U (0.627, 0.750, 0.591): 8 Te at 3.06–3.31 Å, 5 U at 4.19–4.67 Å
   Te (0.072, 0.750, 0.420): 5 U at 3.15–3.38 Å
   Te (0.785, 0.750, 0.952): 5 U at 3.18–3.25 Å
   Te (0.764, 0.750, 0.223): 5 U at 3.17–3.33 Å
   Te (0.026, 0.750, 0.109): 5 U at 3.25 Å
   Te (0.069, 0.750, 0.702): 4 U at 3.03–3.08 Å

Polymorphs of Tl2UTe2O8 (±2 kcal/mol)

1) P-1, 233.2 Å³ per formula unit, relative energy 0.0 kcal/mol; a = 7.411 Å, b = 7.887 Å, c = 8.890 Å, α = 93.8 °, β = 107.3 °, γ = 107.4 °
   U: 7 O at 1.82–2.49 Å
   Tl: 3 to 7 O at 2.48–3.09 Å
   Te: 3 to 4 O at 1.86–2.25 Å
   O: 0 to 2 Te at 1.86–2.25 Å, 0 to 2 U at 1.82–2.49 Å, 0 to 2 Tl at 2.48–3.09 Å
2) P2_1/c, 232.3 Å³ per formula unit, relative energy 2.0 kcal/mol; a = 5.462 Å, b = 8.224 Å, c = 21.200 Å, β = 102.6 °
   U: 6 O at 1.84–2.26 Å
   Tl: 5 O at 2.40–3.13 Å
   Te: 3 O at 1.84–1.90 Å
   O: 0 to 1 U at 1.84–2.26 Å, 0 to 2 Tl at 2.40–3.13 Å, 0 to 1 Te at 1.84–1.90 Å